# Crystal structures (computed, ±0.05 eV per atom)

### Mg6AlGa
Space group Amm2 (No. 38), 16 atoms in the conventional cell
Cell: a = 4.973 Å, b = 6.294 Å, c = 10.589 Å
Mg ×4 at 0.0000 0.7498 0.0845; neighbours 2 Ga at 3.07 Å, 8 Mg at 3.07–3.15 Å, 2 Al at 3.07 Å
Mg ×4 at 0.5000 0.7501 0.9136; neighbours 8 Mg at 3.04–3.15 Å, 2 Al at 3.06 Å, 2 Ga at 3.06 Å
Mg ×2 at 0.5000 0.5000 0.1683; neighbours 10 Mg at 3.04–3.15 Å, 2 Al at 3.04 Å
Mg ×2 at 0.5000 0.5000 0.6680; neighbours 10 Mg at 3.04–3.15 Å, 2 Ga at 3.04 Å
Al ×2 at 0.0000 0.5000 0.3340; neighbours 10 Mg at 3.04–3.09 Å
Ga ×2 at 0.0000 0.5000 0.8337; neighbours 10 Mg at 3.04–3.09 Å
Volume 165.7 Å³ per formula unit, formation energy -0.10 eV per formula unit

### V3O4F2
Space group Cm (No. 8), 36 atoms in the conventional cell
Cell: a = 8.970 Å, b = 6.299 Å, c = 7.357 Å, β = 114.68 °
V ×2 at 0.8217 0.5000 0.8556; neighbours 5 O at 1.76–1.95 Å, 1 F at 2.26 Å
V ×2 at 0.1651 0.5000 0.6641; neighbours 3 O at 1.90–1.99 Å, 3 F at 2.00–2.02 Å
V ×2 at 0.8373 0.5000 0.3250; neighbours 4 O at 1.91–1.98 Å, 2 F at 2.03 Å
V ×2 at 0.1550 0.5000 0.1923; neighbours 5 O at 1.76–1.95 Å, 1 F at 2.31 Å
V ×2 at 0.5015 0.5000 0.4965; neighbours 4 O at 1.96 Å, 2 F at 2.03 Å
V ×2 at 0.5054 0.5000 0.9962; neighbours 3 O at 1.92–1.96 Å, 3 F at 1.99–2.02 Å
O ×4 at 0.1700 0.8019 0.6668; neighbours 3 V at 1.90–1.96 Å
O ×4 at 0.8313 0.8025 0.3293; neighbours 3 V at 1.91–1.96 Å
O ×2 at 0.7339 0.5000 0.0289; neighbours 3 V at 1.76–1.98 Å
O ×2 at 0.0683 0.5000 0.3665; neighbours 3 V at 1.76–1.99 Å
O ×4 at 0.0017 0.6950 0.9969; neighbours 3 V at 1.92–1.95 Å
F ×2 at 0.2713 0.5000 0.9653; neighbours 3 V at 2.01–2.31 Å
F ×2 at 0.9322 0.5000 0.6303; neighbours 3 V at 2.00–2.26 Å
F ×2 at 0.6020 0.5000 0.2951; neighbours 3 V at 2.00–2.03 Å
F ×2 at 0.4001 0.5000 0.6984; neighbours 3 V at 1.99–2.04 Å
Volume 94.4 Å³ per formula unit, formation energy -24.31 eV per formula unit

### SrIn2Te4
Space group I4/m (No. 87), 14 atoms in the conventional cell
Cell: a = 8.467 Å, c = 7.036 Å
Sr ×2 at 0.5000 0.5000 0.0000; neighbours 4 Te at 3.30 Å
In ×4 at 0.5000 0.0000 0.2500; neighbours 4 Te at 2.80 Å, 2 In at 3.52 Å
Te ×8 at 0.3021 0.8363 0.0000; neighbours 2 In at 2.80 Å, 1 Sr at 3.30 Å
Volume 252.2 Å³ per formula unit, formation energy -5.54 eV per formula unit


# Crystal structures (±1.2 kcal/mol per atom)

GaCl2
Space group Pnna (No. 52), 24 atoms in the conventional cell
Cell: a = 7.148 Å, b = 9.477 Å, c = 9.438 Å
Ga ×4 at 0.2500 0.0000 0.6828
Ga ×4 at 0.1762 0.7500 0.2500
Cl ×8 at 0.6665 0.3202 0.0533
Cl ×8 at 0.5078 0.5448 0.3163
Volume 79.9 Å³ per formula unit, formation energy -86 kcal/mol

Ba2IrO4
Space group I4/mmm (No. 139), 14 atoms in the conventional cell
Cell: a = 3.998 Å, c = 13.262 Å
Ba ×4 at 0.5000 0.5000 0.8547
Ir ×2 at 0.0000 0.0000 0.0000
O ×4 at 0.0000 0.5000 0.0000
O ×4 at 0.5000 0.5000 0.6551
Volume 106.0 Å³ per formula unit, formation energy -349 kcal/mol
Same arrangement of atoms: Cs2PuO4, Ba2ZrS4, Cs2UO4, Tl2CoF4

MgFe3Ti4O12
Space group P1 (No. 1), 20 atoms in the conventional cell
Cell: a = 6.415 Å, b = 6.438 Å, c = 6.458 Å, α = 109.91 °, β = 108.21 °, γ = 110.09 °
Mg ×1 at 0.0759 0.9936 0.0935
Ti ×1 at 0.5071 0.5063 0.5171
Ti ×1 at 0.5124 0.9896 0.0085
Ti ×1 at 0.0103 0.0178 0.5238
Ti ×1 at 0.0209 0.4915 0.0024
Fe ×1 at 0.5599 0.5011 0.0546
Fe ×1 at 0.0269 0.5333 0.4972
Fe ×1 at 0.4930 0.0417 0.5421
O ×1 at 0.1021 0.8041 0.2926
O ×1 at 0.4652 0.7902 0.6729
O ×1 at 0.4699 0.1785 0.2862
O ×1 at 0.7891 0.6914 0.4809
O ×1 at 0.2995 0.1153 0.7931
O ×1 at 0.7059 0.8826 0.1594
O ×1 at 0.1645 0.7204 0.8878
O ×1 at 0.6836 0.5002 0.7935
O ×1 at 0.8723 0.1876 0.6833
O ×1 at 0.7916 0.3095 0.1022
O ×1 at 0.1634 0.2794 0.4459
O ×1 at 0.2866 0.4659 0.1631
Volume 205.8 Å³ per formula unit, formation energy -1222 kcal/mol

Li4Ti7O16
Space group Cm (No. 8), 54 atoms in the conventional cell
Cell: a = 9.847 Å, b = 5.862 Å, c = 9.587 Å, β = 90.23 °
Li ×2 at 0.0932 0.0000 0.9752
Li ×2 at 0.1133 0.0000 0.6486
Li ×4 at 0.3427 0.2466 0.5381
Ti ×4 at 0.6272 0.2578 0.3673
Ti ×4 at 0.3613 0.2564 0.8559
Ti ×2 at 0.8605 0.0000 0.1427
Ti ×2 at 0.3977 0.0000 0.1330
Ti ×2 at 0.6111 0.0000 0.6413
O ×4 at 0.5277 0.2363 0.5338
O ×2 at 0.0239 0.0000 0.2833
O ×4 at 0.7382 0.2325 0.7133
O ×2 at 0.2309 0.0000 0.4500
O ×2 at 0.2795 0.0000 0.9597
O ×2 at 0.7701 0.0000 0.9631
O ×4 at 0.2772 0.2452 0.2198
O ×2 at 0.4731 0.0000 0.7789
O ×2 at 0.9763 0.0000 0.8006
O ×4 at 0.4728 0.2572 0.0440
O ×2 at 0.5330 0.0000 0.2769
O ×2 at 0.7314 0.0000 0.4611
Volume 276.7 Å³ per formula unit, formation energy -1915 kcal/mol

Ti3Ta
Space group Fm-3m (No. 225), 16 atoms in the conventional cell
Cell: a = 6.533 Å
Ta ×4 at 0.0000 0.0000 0.0000
Ti ×8 at 0.2500 0.7500 0.7500
Ti ×4 at 0.5000 0.0000 0.0000
Volume 69.7 Å³ per formula unit, formation energy 13 kcal/mol
Same arrangement of atoms: LiY3, Na3Sn, Yb3Hf, NbNi3

Cu
Space group P6_3/mmc (No. 194), 2 atoms in the conventional cell
Cell: a = 2.540 Å, c = 4.170 Å
Cu ×2 at 0.3333 0.6667 0.2500
Volume 11.7 Å³ per formula unit, formation energy 0 kcal/mol
Same arrangement of atoms: Ir, Ni, Os, Ca

RbHgC2N2ClO
Space group P2_1 (No. 4), 16 atoms in the conventional cell
Cell: a = 4.247 Å, b = 9.712 Å, c = 8.457 Å, β = 103.59 °
Rb ×2 at 0.7295 0.2599 0.4577
Hg ×2 at 0.5156 0.4838 0.0219
C ×2 at 0.6364 0.5509 0.2564
C ×2 at 0.3910 0.4488 0.7794
N ×2 at 0.7017 0.5895 0.3900
N ×2 at 0.3177 0.4299 0.6401
Cl ×2 at 0.0764 0.2882 0.1359
O ×2 at 0.9176 0.1990 0.8533
Volume 169.5 Å³ per formula unit, formation energy 16 kcal/mol

CaMg
Space group C2/m (No. 12), 8 atoms in the conventional cell
Cell: a = 12.453 Å, b = 3.729 Å, c = 5.829 Å, β = 111.15 °
Ca ×4 at 0.1064 0.0000 0.3315
Mg ×4 at 0.3529 0.0000 0.1391
Volume 63.1 Å³ per formula unit, formation energy -2 kcal/mol